Relaxed crystal structures (computed, machine-learned potential, ±0.05 eV/atom)

NbFeP
Space group Pnma (No. 62), 12 atoms in the conventional cell
Cell: a = 6.130 Å, b = 3.578 Å, c = 6.954 Å
Nb ×4 at 0.5227 0.7500 0.3247; neighbours 5 P at 2.58–2.60 Å, 6 Fe at 2.75–2.86 Å, 6 Nb at 3.04–3.58 Å
Fe ×4 at 0.6420 0.7500 0.9379; neighbours 4 P at 2.25–2.35 Å, 2 Fe at 2.64 Å, 6 Nb at 2.75–2.86 Å
P ×4 at 0.7762 0.7500 0.6206; neighbours 4 Fe at 2.25–2.35 Å, 5 Nb at 2.58–2.60 Å
Volume 38.1 Å³ per formula unit, formation energy -0.914 eV/atom

ErPdP
Space group Pnma (No. 62), 12 atoms in the conventional cell
Cell: a = 6.792 Å, b = 3.948 Å, c = 7.674 Å
Er ×4 at 0.5323 0.7500 0.1877; neighbours 5 P at 2.79–2.87 Å, 6 Pd at 2.98–3.23 Å, 6 Er at 3.52–3.95 Å
P ×4 at 0.2488 0.7500 0.6227; neighbours 4 Pd at 2.52–2.76 Å, 5 Er at 2.79–2.87 Å
Pd ×4 at 0.8514 0.2500 0.0615; neighbours 4 P at 2.52–2.76 Å, 6 Er at 2.98–3.23 Å, 2 Pd at 2.98 Å
Volume 51.4 Å³ per formula unit, formation energy -1.391 eV/atom

BaP10
Space group Cmc2_1 (No. 36), 44 atoms in the conventional cell
Cell: a = 6.437 Å, b = 12.456 Å, c = 11.870 Å
Ba ×4 at 0.5000 0.1872 0.0013; neighbours 12 P at 3.30–3.72 Å
P ×4 at 0.5000 0.3865 0.6041; neighbours 2 P at 2.15 Å, 2 Ba at 3.56 Å
P ×4 at 0.5000 0.0721 0.5579; neighbours 3 P at 2.21 Å, 1 Ba at 3.30 Å
P ×4 at 0.5000 0.4034 0.7851; neighbours 3 P at 2.16–2.22 Å, 1 Ba at 3.72 Å
P ×4 at 0.0000 0.3021 0.9263; neighbours 2 P at 2.20 Å, 2 Ba at 3.63 Å
P ×4 at 0.0000 0.4048 0.7754; neighbours 3 P at 2.20 Å, 1 Ba at 3.45 Å
P ×4 at 0.0000 0.0547 0.5653; neighbours 3 P at 2.15–2.20 Å, 1 Ba at 3.30 Å
P ×8 at 0.2450 0.1297 0.6685; neighbours 3 P at 2.20–2.24 Å, 1 Ba at 3.41 Å
P ×8 at 0.2523 0.0207 0.8185; neighbours 3 P at 2.21–2.24 Å, 1 Ba at 3.40 Å
Volume 237.9 Å³ per formula unit, formation energy -0.327 eV/atom

HoBH4
Space group Imm2 (No. 44), 36 atoms in the conventional cell
Cell: a = 3.978 Å, b = 11.823 Å, c = 5.616 Å
Ho ×2 at 0.0000 0.5000 0.4443; neighbours 12 H at 2.28–2.36 Å, 6 B at 2.80–2.82 Å
Ho ×4 at 0.0000 0.8392 0.4511; neighbours 12 H at 2.25–2.44 Å, 6 B at 2.75–2.83 Å
B ×2 at 0.5000 0.0000 0.4422; neighbours 4 H at 1.27 Å, 6 Ho at 2.75–2.82 Å
B ×4 at 0.0000 0.8313 0.9502; neighbours 4 H at 1.25 Å, 6 Ho at 2.80–2.83 Å
H ×4 at 0.5000 0.9116 0.3125; neighbours 1 B at 1.27 Å, 3 Ho at 2.30–2.32 Å
H ×4 at 0.7451 0.5000 0.0799; neighbours 1 B at 1.28 Å, 3 Ho at 2.26–2.28 Å
H ×8 at 0.7457 0.8347 0.8201; neighbours 1 B at 1.25 Å, 3 Ho at 2.29–2.39 Å
H ×4 at 0.0000 0.9162 0.0846; neighbours 1 B at 1.26 Å, 3 Ho at 2.25–2.36 Å
H ×4 at 0.0000 0.7417 0.0678; neighbours 1 B at 1.25 Å, 3 Ho at 2.30–2.44 Å
Volume 44.0 Å³ per formula unit, formation energy -0.225 eV/atom

SmGa2
Space group P6/mmm (No. 191), 3 atoms in the conventional cell
Cell: a = 4.225 Å, c = 4.135 Å
Sm ×1 at 0.0000 0.0000 0.0000; neighbours 12 Ga at 3.20 Å, 8 Sm at 4.14–4.23 Å
Ga ×2 at 0.3333 0.6667 0.5000; neighbours 3 Ga at 2.44 Å, 6 Sm at 3.20 Å
Volume 63.9 Å³ per formula unit, formation energy -0.789 eV/atom

Cd3H6C2N2I6O2
Space group Pnnm (No. 58), 42 atoms in the conventional cell
Cell: a = 13.871 Å, b = 15.424 Å, c = 4.185 Å
Cd ×4 at 0.7369 0.1106 0.0000; neighbours 1 O at 2.31 Å, 5 I at 2.90–3.00 Å
Cd ×2 at 0.5000 0.0000 0.5000; neighbours 6 I at 2.97 Å
H ×4 at 0.0778 0.0474 0.0000; neighbours 1 N at 1.02 Å
H ×4 at 0.1063 0.1582 0.0000; neighbours 1 N at 1.01 Å
H ×4 at 0.9468 0.1993 0.0000; neighbours 1 C at 1.09 Å
C ×4 at 0.9640 0.1301 0.0000; neighbours 1 H at 1.09 Å, 1 O at 1.25 Å, 1 N at 1.32 Å
I ×4 at 0.5233 0.1348 0.0000; neighbours 3 Cd at 2.97–2.99 Å
I ×4 at 0.7664 0.2375 0.5000; neighbours 2 Cd at 2.90 Å
I ×4 at 0.7128 0.9727 0.5000; neighbours 3 Cd at 2.98–3.00 Å
N ×4 at 0.0563 0.1106 0.0000; neighbours 2 H at 1.01 Å, 1 C at 1.32 Å
O ×4 at 0.8985 0.0744 0.0000; neighbours 1 C at 1.25 Å, 1 Cd at 2.31 Å
Volume 447.7 Å³ per formula unit, formation energy -0.617 eV/atom